Relaxed crystal structures (calculated, machine-learned potential, ±0.05 eV per atom)

### H2Si2O3
Space group Pbca (No. 61), 336 atoms in the conventional cell
Cell: a = 14.345 Å, b = 20.511 Å, c = 15.342 Å
Si ×8 at 0.5975 0.9848 0.3359
Si ×8 at 0.6395 0.7276 0.2869
Si ×8 at 0.5949 0.7563 0.4810
Si ×8 at 0.5414 0.9032 0.5019
Si ×8 at 0.8052 0.7407 0.5268
Si ×8 at 0.7105 0.9609 0.6044
Si ×8 at 0.8938 0.8508 0.2571
Si ×8 at 0.6771 0.8685 0.2226
Si ×8 at 0.8508 0.7160 0.3263
Si ×8 at 0.7729 0.0360 0.4338
Si ×8 at 0.8871 0.8721 0.5928
Si ×8 at 0.9438 0.9421 0.4145
H ×8 at 0.5320 0.0299 0.2952
H ×8 at 0.5867 0.6827 0.2323
H ×8 at 0.5321 0.7181 0.5355
H ×8 at 0.4487 0.9086 0.5401
H ×8 at 0.8198 0.6787 0.5715
H ×8 at 0.6891 0.9966 0.6842
H ×8 at 0.9377 0.8664 0.1743
H ×8 at 0.6719 0.8756 0.1281
H ×8 at 0.9033 0.6557 0.3165
H ×8 at 0.7932 0.1057 0.4373
H ×8 at 0.9577 0.8774 0.6606
H ×8 at 0.0355 0.9729 0.4177
O ×8 at 0.9061 0.7737 0.2766
O ×8 at 0.6904 0.0237 0.3645
O ×8 at 0.6026 0.7225 0.3863
O ×8 at 0.8628 0.7961 0.5780
O ×8 at 0.7840 0.8684 0.2555
O ×8 at 0.6197 0.9206 0.5737
O ×8 at 0.6960 0.7595 0.5275
O ×8 at 0.5484 0.9529 0.4206
O ×8 at 0.7949 0.9110 0.6232
O ×8 at 0.7485 0.7071 0.2839
O ×8 at 0.8648 0.9974 0.4024
O ×8 at 0.7409 0.0120 0.5294
O ×8 at 0.8418 0.7352 0.4279
O ×8 at 0.9261 0.9022 0.5031
O ×8 at 0.6273 0.8014 0.2518
O ×8 at 0.9425 0.8925 0.3333
O ×8 at 0.6242 0.9290 0.2669
O ×8 at 0.5561 0.8295 0.4684
Volume 94.0 Å³ per formula unit, formation energy -14.12 eV per formula unit

---

### Ti2H6SiO9
Space group P4_2/mbc (No. 135), 144 atoms in the conventional cell
Cell: a = 11.010 Å, c = 11.929 Å
Ti ×16 at 0.8482 0.0181 0.8499
Si ×8 at 0.7772 0.2772 0.7500
H ×16 at 0.5239 0.3209 0.8827
H ×16 at 0.9315 0.4802 0.8394
H ×8 at 0.7179 0.1438 0.5000
H ×8 at 0.6456 0.0262 0.5000
O ×8 at 0.5000 0.0000 0.8863
O ×16 at 0.5150 0.3880 0.8283
O ×16 at 0.7695 0.1628 0.8357
O ×16 at 0.7704 0.4043 0.8185
O ×8 at 0.5072 0.3592 0.5000
O ×8 at 0.7290 0.0567 0.5000
Volume 180.8 Å³ per formula unit, formation energy -38.62 eV per formula unit

---

### Zn4H2Si2O9
Space group Cm (No. 8), 34 atoms in the conventional cell
Cell: a = 9.578 Å, b = 10.843 Å, c = 5.072 Å, β = 121.74 °
Zn ×4 at 0.7850 0.8428 0.7862
Zn ×4 at 0.2069 0.1573 0.2080
Si ×4 at 0.4971 0.3570 0.4892
H ×2 at 0.5615 0.0000 0.5422
H ×2 at 0.3483 0.0000 0.0937
O ×4 at 0.4965 0.3424 0.8056
O ×4 at 0.3375 0.2926 0.2007
O ×4 at 0.6658 0.6988 0.5350
O ×2 at 0.6797 0.0000 0.6407
O ×2 at 0.3187 0.0000 0.2482
O ×2 at 0.9931 0.0000 0.3893
Volume 224.0 Å³ per formula unit, formation energy -37.35 eV per formula unit

---

### Zn2H2SiO5
Space group Imm2 (No. 44), 40 atoms in the conventional cell
Cell: a = 8.403 Å, b = 10.697 Å, c = 5.086 Å
Zn ×8 at 0.7971 0.8377 0.9974
Si ×4 at 0.0000 0.8538 0.4900
H ×4 at 0.6218 0.0000 0.8241
H ×4 at 0.5890 0.0000 0.3499
O ×8 at 0.8402 0.7942 0.3632
O ×4 at 0.0000 0.8360 0.8052
O ×4 at 0.6953 0.0000 0.9701
O ×2 at 0.0000 0.0000 0.4016
O ×2 at 0.5000 0.0000 0.4709
Volume 114.3 Å³ per formula unit, formation energy -20.39 eV per formula unit

---

### Zn2HSiO5
Space group P1 (No. 1), 18 atoms in the conventional cell
Cell: a = 5.093 Å, b = 7.229 Å, c = 7.245 Å, α = 68.89 °, β = 69.43 °, γ = 69.62 °
Zn ×1 at 0.1685 0.0460 0.6335
Zn ×1 at 0.8486 0.9438 0.3670
Zn ×1 at 0.1658 0.6267 0.0514
Zn ×1 at 0.8511 0.3609 0.9487
Si ×1 at 0.6623 0.8503 0.8559
Si ×1 at 0.3739 0.1370 0.1446
H ×1 at 0.0152 0.4220 0.5739
H ×1 at 0.2325 0.6321 0.3659
O ×1 at 0.8538 0.9487 0.6325
O ×1 at 0.4404 0.0262 0.3680
O ×1 at 0.8446 0.6273 0.9637
O ×1 at 0.4401 0.3606 0.0491
O ×1 at 0.3624 0.8343 0.8403
O ×1 at 0.0427 0.1535 0.1595
O ×1 at 0.0671 0.3078 0.6868
O ×1 at 0.0584 0.6741 0.3203
O ×1 at 0.6110 0.9971 0.9972
O ×1 at 0.5032 0.5518 0.5416
Volume 112.7 Å³ per formula unit, formation energy -17.47 eV per formula unit

---

### Zn2H2SiO5
Space group Cm (No. 8), 40 atoms in the conventional cell
Cell: a = 11.839 Å, b = 8.408 Å, c = 5.082 Å, β = 115.34 °
Zn ×4 at 0.1632 0.2031 0.1657
Zn ×4 at 0.8387 0.7970 0.8407
Si ×2 at 0.6471 0.5000 0.6568
Si ×2 at 0.3549 0.5000 0.3642
H ×4 at 0.0020 0.5889 0.6517
H ×4 at 0.0008 0.3785 0.1760
O ×4 at 0.7067 0.6597 0.8430
O ×4 at 0.2952 0.3402 0.4313
O ×4 at 0.0009 0.3049 0.0303
O ×2 at 0.5009 0.5000 0.5993
O ×2 at 0.6650 0.5000 0.3591
O ×2 at 0.3373 0.5000 0.0312
O ×2 at 0.0026 0.5000 0.5311
Volume 114.3 Å³ per formula unit, formation energy -20.39 eV per formula unit

---

### Zn2HSiO5
Space group Pc (No. 7), 36 atoms in the conventional cell
Cell: a = 5.094 Å, b = 10.805 Å, c = 9.626 Å, β = 121.72 °
Zn ×2 at 0.7951 0.0922 0.2924
Zn ×2 at 0.2089 0.4074 0.7133
Zn ×2 at 0.2091 0.9091 0.2103
Zn ×2 at 0.7927 0.5926 0.7953
Si ×2 at 0.5109 0.1065 0.5014
Si ×2 at 0.5115 0.3942 0.5050
H ×2 at 0.5831 0.2513 0.0763
H ×2 at 0.5910 0.2501 0.8668
O ×2 at 0.4783 0.0448 0.3399
O ×2 at 0.8017 0.4502 0.6721
O ×2 at 0.8003 0.9515 0.1667
O ×2 at 0.4827 0.5410 0.8460
O ×2 at 0.1956 0.0902 0.5015
O ×2 at 0.1951 0.4093 0.5044
O ×2 at 0.7481 0.2507 0.1896
O ×2 at 0.3714 0.2485 0.8231
O ×2 at 0.6011 0.2506 0.4999
O ×2 at 0.0374 0.2966 0.9970
Volume 112.7 Å³ per formula unit, formation energy -17.47 eV per formula unit

---

### SmHO2
Space group P2_1/m (No. 11), 8 atoms in the conventional cell
Cell: a = 4.340 Å, b = 3.737 Å, c = 6.119 Å, β = 108.23 °
Sm ×2 at 0.6689 0.2500 0.3086
H ×2 at 0.9802 0.7500 0.0751
O ×2 at 0.2362 0.2500 0.4538
O ×2 at 0.7535 0.7500 0.0618
Volume 47.1 Å³ per formula unit, formation energy -11.34 eV per formula unit